Crystal structures (computed, ±0.05 eV/atom)

BeHf2Zn
Space group P4/mmm (No. 123), 4 atoms in the conventional cell
Cell: a = 4.538 Å, c = 3.209 Å
Hf ×2 at 0.0000 0.5000 0.0000; neighbours 4 Zn at 2.78 Å, 4 Be at 2.78 Å, 6 Hf at 3.21 Å
Be ×1 at 0.0000 0.0000 0.5000; neighbours 8 Hf at 2.78 Å
Zn ×1 at 0.5000 0.5000 0.5000; neighbours 8 Hf at 2.78 Å
Volume 66.1 Å³ per formula unit, formation energy -0.134 eV/atom

---

Ba4Ti11O26
Space group P1 (No. 1), 41 atoms in the conventional cell
Cell: a = 7.772 Å, b = 7.772 Å, c = 9.884 Å, α = 66.91 °, β = 76.45 °, γ = 75.68 °
Ba ×1 at 0.9076 0.1392 0.7677; neighbours 11 O at 2.63–3.29 Å
Ba ×1 at 0.9017 0.6350 0.7793; neighbours 11 O at 2.66–3.14 Å
Ba ×1 at 0.1239 0.8561 0.2364; neighbours 11 O at 2.63–3.32 Å
Ba ×1 at 0.1083 0.3515 0.2330; neighbours 11 O at 2.66–3.27 Å
Ti ×1 at 0.6537 0.6283 0.4347; neighbours 6 O at 1.82–2.10 Å
Ti ×1 at 0.6537 0.1125 0.4319; neighbours 6 O at 1.82–2.13 Å
Ti ×1 at 0.3358 0.3861 0.5597; neighbours 6 O at 1.77–2.20 Å
Ti ×1 at 0.3316 0.8926 0.5506; neighbours 6 O at 1.70–2.42 Å
Ti ×1 at 0.7492 0.7679 0.1074; neighbours 6 O at 1.88–2.03 Å
Ti ×1 at 0.7588 0.2404 0.1001; neighbours 6 O at 1.81–2.14 Å
Ti ×1 at 0.2411 0.2334 0.9164; neighbours 6 O at 1.69–2.32 Å
Ti ×1 at 0.2329 0.7372 0.9059; neighbours 6 O at 1.81–2.14 Å
Ti ×1 at 0.4926 0.5089 0.2249; neighbours 6 O at 1.82–2.12 Å
Ti ×1 at 0.5229 0.9838 0.7695; neighbours 6 O at 1.80–2.16 Å
Ti ×1 at 0.5224 0.4867 0.7692; neighbours 6 O at 1.78–2.17 Å
O ×1 at 0.5330 0.7387 0.2414; neighbours 3 Ti at 1.88–2.10 Å, 1 Ba at 3.09 Å
O ×1 at 0.5340 0.2526 0.2415; neighbours 3 Ti at 1.88–2.08 Å, 1 Ba at 3.22 Å
O ×1 at 0.4733 0.2534 0.7564; neighbours 4 Ti at 1.99–2.20 Å, 1 Ba at 3.29 Å
O ×1 at 0.4879 0.7471 0.7643; neighbours 4 Ti at 1.95–2.42 Å, 1 Ba at 3.14 Å
O ×1 at 0.5996 0.3863 0.4276; neighbours 4 Ti at 2.05–2.16 Å
O ×1 at 0.5958 0.8790 0.4452; neighbours 3 Ti at 1.92–2.07 Å
O ×1 at 0.3996 0.6162 0.5679; neighbours 4 Ti at 2.01–2.17 Å
O ×1 at 0.3989 0.1155 0.5702; neighbours 4 Ti at 2.00–2.16 Å
O ×1 at 0.2647 0.4928 0.3777; neighbours 2 Ti at 1.82–2.04 Å, 2 Ba at 2.69–2.73 Å
O ×1 at 0.2020 0.9962 0.4136; neighbours 1 Ti at 1.70 Å, 2 Ba at 2.63–2.66 Å
O ×1 at 0.7349 0.5038 0.6176; neighbours 2 Ti at 1.86–1.94 Å, 2 Ba at 2.79–2.86 Å
O ×1 at 0.7325 0.0131 0.6185; neighbours 2 Ti at 1.88–1.93 Å, 2 Ba at 2.78–2.88 Å
O ×1 at 0.3416 0.6204 0.0862; neighbours 2 Ti at 1.82–1.94 Å, 2 Ba at 2.80–2.83 Å
O ×1 at 0.3099 0.1326 0.0844; neighbours 1 Ti at 1.69 Å, 2 Ba at 2.64–2.66 Å
O ×1 at 0.6560 0.3711 0.9142; neighbours 2 Ti at 1.78–1.97 Å, 2 Ba at 2.85–2.87 Å
O ×1 at 0.6617 0.8866 0.9134; neighbours 2 Ti at 1.80–1.98 Å, 2 Ba at 2.82–2.85 Å
O ×1 at 0.7300 0.5182 0.1057; neighbours 3 Ti at 1.94–2.14 Å, 2 Ba at 3.05–3.24 Å
O ×1 at 0.7860 0.0087 0.0871; neighbours 2 Ti at 1.81–1.89 Å, 2 Ba at 2.91–3.06 Å
O ×1 at 0.2774 0.4933 0.8798; neighbours 3 Ti at 1.95–1.99 Å, 2 Ba at 3.10–3.27 Å
O ×1 at 0.2699 0.9881 0.8844; neighbours 3 Ti at 1.96–2.03 Å, 2 Ba at 3.08–3.22 Å
O ×1 at 0.1360 0.3728 0.6900; neighbours 2 Ti at 1.77–2.32 Å, 2 Ba at 2.63–2.66 Å
O ×1 at 0.1466 0.8546 0.7151; neighbours 2 Ti at 1.88–1.94 Å, 2 Ba at 2.65–2.67 Å
O ×1 at 0.8562 0.6466 0.2960; neighbours 2 Ti at 1.82–2.00 Å, 2 Ba at 2.77–2.80 Å
O ×1 at 0.8558 0.1313 0.2941; neighbours 2 Ti at 1.82–2.01 Å, 2 Ba at 2.73 Å
O ×1 at 0.9914 0.2783 0.9900; neighbours 2 Ti at 1.90 Å, 4 Ba at 2.78–3.32 Å
O ×1 at 0.0053 0.7284 0.0029; neighbours 2 Ti at 1.81–2.03 Å, 4 Ba at 2.91–3.23 Å
Volume 525.7 Å³ per formula unit, formation energy -3.357 eV/atom

---

Ho2Mn12P7
Space group P-6 (No. 174), 21 atoms in the conventional cell
Cell: a = 9.430 Å, c = 3.578 Å
Ho ×1 at 0.6667 0.3333 0.0000; neighbours 6 P at 2.81 Å, 12 Mn at 3.07–3.25 Å, 2 Ho at 3.58 Å
Ho ×1 at 0.3333 0.6667 0.5000; neighbours 6 P at 2.82 Å, 12 Mn at 3.07–3.60 Å, 2 Ho at 3.58 Å
Mn ×3 at 0.0482 0.4273 0.0000; neighbours 4 P at 2.34–2.38 Å, 7 Mn at 2.60–3.58 Å, 3 Ho at 3.07–3.25 Å
Mn ×3 at 0.2770 0.1621 0.0000; neighbours 4 P at 2.27–2.34 Å, 9 Mn at 2.60–3.58 Å, 1 Ho at 3.19 Å
Mn ×3 at 0.4342 0.3884 0.5000; neighbours 4 P at 2.34–2.36 Å, 7 Mn at 2.61–3.58 Å, 3 Ho at 3.07–3.21 Å
Mn ×3 at 0.0969 0.2267 0.5000; neighbours 5 P at 2.47–2.58 Å, 11 Mn at 2.74–3.58 Å, 1 Ho at 3.60 Å
P ×3 at 0.2910 0.4168 0.0000; neighbours 7 Mn at 2.34–2.55 Å, 2 Ho at 2.82 Å
P ×3 at 0.4165 0.1301 0.5000; neighbours 7 Mn at 2.33–2.47 Å, 2 Ho at 2.81 Å
P ×1 at 0.0000 0.0000 0.0000; neighbours 9 Mn at 2.27–2.58 Å
Volume 275.6 Å³ per formula unit, formation energy -0.751 eV/atom

---

Tm5Te4Se
Space group C2/m (No. 12), 20 atoms in the conventional cell
Cell: a = 14.504 Å, b = 4.367 Å, c = 10.715 Å, β = 119.52 °
Tm ×2 at 0.0000 0.0000 0.0000; neighbours 6 Te at 3.10 Å, 12 Tm at 4.37–4.43 Å
Tm ×4 at 0.0935 0.5000 0.4050; neighbours 2 Se at 3.00 Å, 4 Te at 3.10–3.14 Å, 2 Tm at 4.43 Å
Tm ×4 at 0.6956 0.5000 0.7897; neighbours 1 Se at 3.00 Å, 5 Te at 3.10–3.16 Å, 3 Tm at 4.41 Å
Te ×4 at 0.1025 0.5000 0.9016; neighbours 6 Tm at 3.10–3.16 Å
Te ×4 at 0.1980 0.0000 0.3034; neighbours 6 Tm at 3.10–3.14 Å
Se ×2 at 0.5000 0.5000 0.5000; neighbours 6 Tm at 3.00 Å
Volume 295.3 Å³ per formula unit, formation energy -1.657 eV/atom

---

CoNiAs2
Space group P-3m1 (No. 164), 4 atoms in the conventional cell
Cell: a = 3.589 Å, c = 4.976 Å
Co ×1 at 0.0000 0.0000 0.5000; neighbours 6 As at 2.40 Å, 2 Ni at 2.49 Å
Ni ×1 at 0.0000 0.0000 0.0000; neighbours 6 As at 2.44 Å, 2 Co at 2.49 Å
As ×2 at 0.6667 0.3333 0.2581; neighbours 3 Co at 2.40 Å, 3 Ni at 2.44 Å
Volume 55.5 Å³ per formula unit, formation energy -0.330 eV/atom

---

C10H27ClN4P2
Space group Pbca (No. 61), 352 atoms in the conventional cell
Cell: a = 12.599 Å, b = 15.458 Å, c = 16.550 Å
P ×8 at 0.3004 0.4523 0.6199; neighbours 2 N at 1.63–1.66 Å, 2 C at 1.71–1.82 Å, 1 P at 2.49 Å
P ×8 at 0.4167 0.3252 0.5921; neighbours 2 N at 1.65 Å, 2 C at 1.71–1.81 Å, 1 P at 2.49 Å
H ×8 at 0.4832 0.4774 0.5800; neighbours 1 C at 1.09 Å
H ×8 at 0.4100 0.4410 0.4927; neighbours 1 C at 1.09 Å
H ×8 at 0.2584 0.3065 0.6877; neighbours 1 C at 1.08 Å
H ×8 at 0.2610 0.4514 0.4506; neighbours 1 C at 1.09 Å
H ×8 at 0.1445 0.3972 0.4826; neighbours 1 C at 1.09 Å
H ×8 at 0.1381 0.5061 0.4499; neighbours 1 C at 1.09 Å
H ×8 at 0.1137 0.5371 0.6650; neighbours 1 C at 1.09 Å
H ×8 at 0.0544 0.5517 0.5686; neighbours 1 C at 1.09 Å
H ×8 at 0.0559 0.4479 0.6140; neighbours 1 C at 1.10 Å
H ×8 at 0.2619 0.6279 0.6214; neighbours 1 C at 1.09 Å
H ×8 at 0.2492 0.6432 0.7272; neighbours 1 C at 1.09 Å
H ×8 at 0.3781 0.6436 0.6802; neighbours 1 C at 1.09 Å
H ×8 at 0.3559 0.4310 0.7792; neighbours 1 C at 1.09 Å
H ×8 at 0.4331 0.5272 0.7754; neighbours 1 C at 1.09 Å
H ×8 at 0.3020 0.5287 0.8181; neighbours 1 C at 1.09 Å
H ×8 at 0.5691 0.4264 0.6725; neighbours 1 C at 1.09 Å
H ×8 at 0.5479 0.3497 0.7509; neighbours 1 C at 1.10 Å
H ×8 at 0.6654 0.3468 0.6919; neighbours 1 C at 1.09 Å
H ×8 at 0.5179 0.1647 0.6135; neighbours 1 C at 1.08 Å
H ×8 at 0.6332 0.1979 0.6658; neighbours 1 C at 1.09 Å
H ×8 at 0.5084 0.1953 0.7162; neighbours 1 C at 1.10 Å
H ×8 at 0.5635 0.2444 0.4937; neighbours 1 C at 1.09 Å
H ×8 at 0.4842 0.1605 0.4525; neighbours 1 C at 1.09 Å
H ×8 at 0.4783 0.2669 0.4106; neighbours 1 C at 1.09 Å
H ×8 at 0.2356 0.2527 0.5298; neighbours 1 C at 1.09 Å
H ×8 at 0.2875 0.2694 0.4308; neighbours 1 C at 1.09 Å
H ×8 at 0.2893 0.1643 0.4755; neighbours 1 C at 1.09 Å
C ×8 at 0.4182 0.4368 0.5583; neighbours 2 H at 1.09 Å, 2 P at 1.81 Å
C ×8 at 0.3061 0.3461 0.6482; neighbours 1 H at 1.08 Å, 2 P at 1.71 Å
C ×8 at 0.1864 0.4593 0.4829; neighbours 3 H at 1.09 Å, 1 N at 1.46 Å
C ×8 at 0.1012 0.5078 0.6059; neighbours 3 H at 1.09 Å, 1 N at 1.46 Å
C ×8 at 0.2986 0.6154 0.6795; neighbours 3 H at 1.09 Å, 1 N at 1.46 Å
C ×8 at 0.3527 0.5009 0.7715; neighbours 3 H at 1.09 Å, 1 N at 1.46 Å
C ×8 at 0.5802 0.3592 0.6900; neighbours 3 H at 1.09 Å, 1 N at 1.46 Å
C ×8 at 0.5482 0.2090 0.6588; neighbours 3 H at 1.08 Å, 1 N at 1.47 Å
C ×8 at 0.4873 0.2296 0.4663; neighbours 3 H at 1.09 Å, 1 N at 1.46 Å
C ×8 at 0.2970 0.2336 0.4874; neighbours 3 H at 1.09 Å, 1 N at 1.46 Å
N ×8 at 0.2020 0.4920 0.5647; neighbours 2 C at 1.46 Å, 1 P at 1.66 Å
N ×8 at 0.3060 0.5221 0.6935; neighbours 2 C at 1.46 Å, 1 P at 1.63 Å
N ×8 at 0.5325 0.2986 0.6326; neighbours 2 C at 1.46 Å, 1 P at 1.66 Å
N ×8 at 0.4014 0.2503 0.5225; neighbours 2 C at 1.46 Å, 1 P at 1.65 Å
Cl ×8 at 0.4047 0.0935 0.8402
Volume 402.9 Å³ per formula unit, formation energy -0.147 eV/atom


Crystal structures (±1.2 kcal/mol per atom)

BaVAs2O10
Space group P2_1/c (No. 14), 56 atoms in the conventional cell
Cell: a = 10.995 Å, b = 6.134 Å, c = 14.960 Å, β = 129.08 °
Ba ×4 at 0.2014 0.2815 0.2878; neighbours 11 O at 2.66–3.34 Å
V ×4 at 0.3283 0.0200 0.1355; neighbours 6 O at 1.59–2.17 Å
As ×4 at 0.9975 0.2106 0.8985; neighbours 4 O at 1.66–1.84 Å
As ×4 at 0.3719 0.5027 0.0989; neighbours 4 O at 1.63–1.72 Å
O ×4 at 0.4283 0.0150 0.2970; neighbours 1 As at 1.72 Å, 1 V at 1.92 Å, 1 Ba at 2.91 Å
O ×4 at 0.3029 0.3259 0.1456; neighbours 1 As at 1.71 Å, 1 V at 1.92 Å, 1 Ba at 2.97 Å
O ×4 at 0.1745 0.0887 0.9686; neighbours 1 As at 1.69 Å, 1 V at 1.99 Å, 1 Ba at 3.01 Å
O ×4 at 0.4873 0.0359 0.1546; neighbours 1 V at 1.59 Å, 1 Ba at 3.34 Å
O ×4 at 0.1220 0.9884 0.1236; neighbours 1 As at 1.67 Å, 1 V at 2.17 Å, 1 Ba at 2.71 Å
O ×4 at 0.9947 0.4829 0.9490; neighbours 1 O at 1.47 Å, 1 As at 1.84 Å, 1 Ba at 3.11 Å
O ×4 at 0.9495 0.3164 0.7780; neighbours 1 As at 1.66 Å, 2 Ba at 2.75–2.78 Å
O ×4 at 0.2899 0.7315 0.1049; neighbours 1 As at 1.70 Å, 1 V at 1.81 Å
O ×4 at 0.3256 0.4653 0.9730; neighbours 1 As at 1.63 Å, 1 Ba at 2.66 Å
O ×4 at 0.5461 0.4261 0.5200; neighbours 1 O at 1.20 Å, 2 Ba at 3.02–3.26 Å
Volume 195.8 Å³ per formula unit, formation energy -572 kcal/mol

Zn6Hf6N
Space group Fd-3m (No. 227), 104 atoms in the conventional cell, origin choice 2
Cell: a = 11.935 Å
Hf ×48 at 0.8750 0.0648 0.3750; neighbours 1 N at 2.27 Å, 6 Zn at 2.85–3.06 Å
Zn ×32 at 0.5430 0.2070 0.5430; neighbours 6 Zn at 2.57–2.77 Å, 6 Hf at 2.85–3.05 Å
Zn ×16 at 0.7500 0.0000 0.7500; neighbours 6 Zn at 2.57 Å, 6 Hf at 3.06 Å
N ×8 at 0.3750 0.3750 0.3750; neighbours 6 Hf at 2.27 Å
Volume 212.5 Å³ per formula unit, formation energy -156 kcal/mol

RuH6N3Cl3O
Space group P2_1/c (No. 14), 56 atoms in the conventional cell
Cell: a = 6.623 Å, b = 11.166 Å, c = 11.025 Å, β = 120.03 °
H ×4 at 0.7979 0.5575 0.8015; neighbours 1 N at 1.02 Å
H ×4 at 0.9966 0.8956 0.8660; neighbours 1 N at 1.02 Å
H ×4 at 0.0330 0.7403 0.4339; neighbours 1 N at 1.02 Å
H ×4 at 0.5496 0.5625 0.6533; neighbours 1 N at 1.02 Å
H ×4 at 0.4049 0.1527 0.7165; neighbours 1 N at 1.02 Å
H ×4 at 0.7982 0.1914 0.1281; neighbours 1 N at 1.02 Å
Ru ×4 at 0.1865 0.2414 0.8437; neighbours 3 N at 1.74–2.10 Å, 3 Cl at 2.36–2.40 Å
N ×4 at 0.3995 0.1516 0.3797; neighbours 1 O at 1.14 Å, 1 Ru at 1.74 Å
N ×4 at 0.0364 0.6910 0.3568; neighbours 3 H at 1.02 Å, 1 Ru at 2.09 Å
N ×4 at 0.6712 0.6141 0.7325; neighbours 3 H at 1.02 Å, 1 Ru at 2.10 Å
Cl ×4 at 0.4079 0.1531 0.0715; neighbours 1 Ru at 2.40 Å
Cl ×4 at 0.1134 0.6023 0.7077; neighbours 1 Ru at 2.36 Å
Cl ×4 at 0.0017 0.8739 0.5777; neighbours 1 Ru at 2.36 Å
O ×4 at 0.4656 0.5777 0.0930; neighbours 1 N at 1.14 Å
Volume 176.4 Å³ per formula unit, formation energy -176 kcal/mol